# Crystal structure (computed, machine-learned potential, ±0.03 eV per atom)

CuAlW2O8
Space group P2/c (No. 13), 24 atoms in the conventional cell
Cell: a = 4.909 Å, b = 5.615 Å, c = 10.223 Å, β = 118.45 °
Al ×2 at 0.5000 0.6746 0.7500; neighbours 6 O at 1.88–1.97 Å
Cu ×2 at 0.0000 0.3442 0.7500; neighbours 6 O at 2.01–2.17 Å
W ×4 at 0.2636 0.1802 0.5064; neighbours 6 O at 1.79–2.16 Å
O ×4 at 0.7500 0.4081 0.8741; neighbours 1 W at 1.79 Å, 1 Al at 1.97 Å, 1 Cu at 2.17 Å
O ×4 at 0.3230 0.8887 0.3848; neighbours 2 W at 1.83–2.16 Å, 1 Cu at 2.01 Å
O ×4 at 0.2892 0.6496 0.8622; neighbours 1 W at 1.81 Å, 1 Al at 1.88 Å, 1 Cu at 2.17 Å
O ×4 at 0.8079 0.8878 0.8891; neighbours 1 Al at 1.92 Å, 2 W at 2.01–2.08 Å
Volume 123.9 Å³ per formula unit, formation energy -26.97 eV per formula unit

# Crystal structures (±0.05 eV per atom)

### CuAlP2Se6
Space group R3 (No. 146), 30 atoms in the conventional cell
Cell: a = 6.211 Å, c = 19.681 Å
Al ×3 at 0.0000 0.0000 0.1673; neighbours 6 Se at 2.57 Å
Cu ×3 at 0.6667 0.3333 0.1660; neighbours 6 Se at 2.68–2.69 Å
P ×3 at 0.3333 0.6667 0.2221; neighbours 1 P at 2.19 Å, 3 Se at 2.19 Å
P ×3 at 0.3333 0.6667 0.1107; neighbours 1 P at 2.19 Å, 3 Se at 2.20 Å
Se ×9 at 0.9995 0.3180 0.2503; neighbours 1 P at 2.19 Å, 1 Al at 2.57 Å, 1 Cu at 2.69 Å
Se ×9 at 0.6841 0.0006 0.0833; neighbours 1 P at 2.20 Å, 1 Al at 2.57 Å, 1 Cu at 2.68 Å
Volume 219.1 Å³ per formula unit, formation energy -4.06 eV per formula unit

### PdCuAl2
Space group Fm-3m (No. 225), 16 atoms in the conventional cell
Cell: a = 6.006 Å
Al ×8 at 0.7500 0.2500 0.7500; neighbours 4 Pd at 2.60 Å, 4 Cu at 2.60 Å, 6 Al at 3.00 Å
Cu ×4 at 0.0000 0.0000 0.0000; neighbours 8 Al at 2.60 Å, 6 Pd at 3.00 Å
Pd ×4 at 0.0000 0.0000 0.5000; neighbours 8 Al at 2.60 Å, 6 Cu at 3.00 Å
Volume 54.2 Å³ per formula unit, formation energy -2.30 eV per formula unit